Relaxed crystal structures (calculated, ±0.05 eV per atom)

### MnH8C4N3O6
Space group Pna2_1 (No. 33), 88 atoms in the conventional cell
Cell: a = 8.004 Å, b = 9.060 Å, c = 11.953 Å
Mn ×4; neighbours 6 O at 2.09–2.21 Å
H ×4; neighbours 1 C at 1.10 Å
H ×4; neighbours 1 C at 1.10 Å
H ×4; neighbours 1 C at 1.10 Å
H ×4; neighbours 1 N at 1.03 Å
H ×4; neighbours 1 N at 1.02 Å
H ×4; neighbours 1 N at 1.02 Å
H ×4; neighbours 1 N at 1.02 Å
H ×4; neighbours 1 N at 1.03 Å
C ×4; neighbours 1 H at 1.10 Å, 2 O at 1.26 Å
C ×4; neighbours 3 N at 1.32–1.38 Å
C ×4; neighbours 1 H at 1.10 Å, 2 O at 1.25 Å
C ×4; neighbours 1 H at 1.10 Å, 2 O at 1.25 Å
N ×4; neighbours 1 H at 1.03 Å, 1 C at 1.38 Å
N ×4; neighbours 2 H at 1.02 Å, 1 C at 1.32 Å
N ×4; neighbours 2 H at 1.02 Å, 1 C at 1.32 Å
O ×4; neighbours 1 C at 1.26 Å, 1 Mn at 2.17 Å
O ×4; neighbours 1 C at 1.26 Å, 1 Mn at 2.17 Å
O ×4; neighbours 1 C at 1.25 Å, 1 Mn at 2.09 Å
O ×4; neighbours 1 C at 1.25 Å, 1 Mn at 2.15 Å
O ×4; neighbours 1 C at 1.26 Å, 1 Mn at 2.19 Å
O ×4; neighbours 1 C at 1.26 Å, 1 Mn at 2.21 Å
Volume 216.7 Å³ per formula unit, formation energy -15.80 eV per formula unit

### V2TcRu
Space group Fm-3m (No. 225), 16 atoms in the conventional cell
Cell: a = 6.000 Å
V ×8; neighbours 4 Ru at 2.60 Å, 4 Tc at 2.60 Å, 6 V at 3.00 Å
Tc ×4; neighbours 8 V at 2.60 Å, 6 Ru at 3.00 Å
Ru ×4; neighbours 8 V at 2.60 Å, 6 Tc at 3.00 Å
Volume 54.0 Å³ per formula unit, formation energy -1.48 eV per formula unit